Crystal structures of K3FeC6N6 (calculated, ±10 kJ/mol)

a) P2_1/c, 285.8 Å³ per formula unit, energy above the lowest 0.4 kJ/mol; a = 6.987 Å, b = 10.348 Å, c = 8.257 Å, β = 106.8 °
   K: 6 to 7 N at 2.74–3.54 Å
   Fe: 6 C at 1.93 Å
   C: 1 N at 1.17 Å, 1 Fe at 1.93 Å
   N: 1 C at 1.17 Å, 3 to 4 K at 2.74–3.54 Å
b) P2_1/c, 285.1 Å³ per formula unit, energy above the lowest 0.0 kJ/mol; a = 8.225 Å, b = 10.373 Å, c = 13.976 Å, β = 107.0 °
   K: 6 to 7 N at 2.73–3.30 Å
   Fe: 6 C at 1.93 Å
   C: 1 N at 1.17 Å, 1 Fe at 1.93 Å
   N: 1 C at 1.17 Å, 3 to 4 K at 2.73–3.30 Å

Crystal structures of K3Hg (±3 kJ/mol)

a) C2, 184.3 Å³ per formula unit, energy above the lowest 0.3 kJ/mol
   K: 4 Hg at 3.90–3.92 Å, 10 K at 3.91–4.52 Å
   K: 8 K at 3.91 Å
   Hg: 8 K at 3.90–3.92 Å

b) I4/mmm, 187.0 Å³ per formula unit, energy above the lowest 0.0 kJ/mol
   K: 4 Hg at 4.00 Å, 8 K at 4.00–4.14 Å
   K: 8 K at 4.00 Å, 4 Hg at 4.14 Å
   Hg: 12 K at 4.00–4.14 Å